## Mixtures of solids and their lowest-energy products at 0 K (calculated)

5 PdTe + As2Te3 -> PdAs2 + 4 PdTe2   -38 ± 10 kcal/mol
HgCl2 + AsCl5: no products of lower energy found
4 CeS2 + Tc -> 2 Ce2S3 + TcS2   -30 ± 10 kcal/mol
HBr + KBr: no products of lower energy found
4 ZnSe + 3 Sm -> 4 Zn + Sm3Se4   -194 ± 10 kcal/mol
ErCl3 + Pa: no products of lower energy found


PdTe2 + 3 Be -> BePd + 2 BeTe
Formation energies (kJ/mol): PdTe2 -106.4; Be 0.0; BePd -122.0; BeTe -107.8.
ΔE = 1×(-122.0) + 2×(-107.8) − 1×(-106.4) − 3×(0.0) ≈ -231 ± 20 kJ/mol

Na2Se + Gd2Se3 -> 2 NaGdSe2
Formation energies (kJ/mol): Na2Se -367.1; Gd2Se3 -1044.3; NaGdSe2 -752.6.
ΔE = 2×(-752.6) − 1×(-367.1) − 1×(-1044.3) ≈ -94 ± 20 kJ/mol

Nb2O5 + CoO -> CoNb2O6
Formation energies (kJ/mol): Nb2O5 -1918.83; CoO -232.45; CoNb2O6 -2209.66.
ΔE = 1×(-2209.66) − 1×(-1918.83) − 1×(-232.45) ≈ -58 ± 14 kJ/mol

Na2S + Hg: no products of lower energy found

WF6 + 2 Lu -> W + 2 LuF3
Formation energies (kJ/mol): WF6 -1794; Lu 0; W 0; LuF3 -1683.
ΔE = 1×(0) + 2×(-1683) − 1×(-1794) − 2×(0) = -1572 ± 17 kJ/mol

BiCl3 + EuCl3: no products of lower energy found


PdTe2 + CaTe: no products of lower energy found

NiF2 + IrF3: no products of lower energy found

CeF4 + 2 KF ⟶ K2CeF6
Formation energies (eV): CeF4 -19.741; KF -5.888; K2CeF6 -32.694.
ΔE = 1×(-32.694) − 1×(-19.741) − 2×(-5.888) ≈ -1.18 ± 0.07 eV

CdTe + Na2Te: no products of lower energy found

AgF + NiF2 ⟶ AgNiF3
Formation energies (eV): AgF -2.115; NiF2 -6.840; AgNiF3 -9.052.
ΔE = 1×(-9.052) − 1×(-2.115) − 1×(-6.840) ≈ -0.10 ± 0.04 eV

2 AlN + 3 Lu ⟶ LuAl2 + 2 LuN
Formation energies (eV): AlN -3.260; Lu 0.000; LuAl2 -1.577; LuN -4.007.
ΔE = 1×(-1.577) + 2×(-4.007) − 2×(-3.260) − 3×(0.000) ≈ -3.07 ± 0.6 eV

PdTe2 + 2 Sr ⟶ Pd + 2 SrTe
Formation energies (eV): PdTe2 -1.10; Sr 0.00; Pd 0.00; SrTe -4.04.
ΔE = 1×(0.00) + 2×(-4.04) − 1×(-1.10) − 2×(0.00) = -6.98 ± 0.19 eV

WO3 + SnO2: no products of lower energy found


## Relaxed crystal structures (±0.07 eV per atom)

Pd5Te8Se2
Space group Cm (No. 8), 30 atoms in the conventional cell
Cell: a = 34.292 Å, b = 3.966 Å, c = 5.045 Å, β = 90.19 °
Te ×2 at 0.8304 0.5000 0.2862
Te ×2 at 0.7279 0.0000 0.2744
Te ×2 at 0.6249 0.5000 0.2633
Te ×2 at 0.9620 0.5000 0.7211
Te ×2 at 0.8639 0.0000 0.7470
Te ×2 at 0.7615 0.5000 0.7379
Te ×2 at 0.6587 0.0000 0.7299
Te ×2 at 0.5580 0.5000 0.7119
Pd ×2 at 0.9935 0.0000 0.0007
Pd ×2 at 0.8979 0.5000 0.0170
Pd ×2 at 0.7961 0.0000 0.0114
Pd ×2 at 0.6934 0.5000 0.0013
Pd ×2 at 0.5907 0.0000 0.9904
Se ×2 at 0.9299 0.0000 0.2627
Se ×2 at 0.5259 0.0000 0.2447
Volume 343.1 Å³ per formula unit, formation energy -5.26 eV per formula unit

CaNpH7O8
Space group P2_1/c (No. 14), 68 atoms in the conventional cell
Cell: a = 7.720 Å, b = 8.390 Å, c = 11.355 Å, β = 111.84 °
Ca ×4 at 0.2340 0.6097 0.1135
Np ×4 at 0.9906 0.8726 0.2308
H ×4 at 0.0655 0.1443 0.1027
H ×4 at 0.3278 0.8793 0.9532
H ×4 at 0.4810 0.8716 0.0893
H ×4 at 0.2620 0.3125 0.0024
H ×4 at 0.4756 0.3415 0.0413
H ×4 at 0.5633 0.7237 0.3102
H ×4 at 0.6692 0.6068 0.2587
O ×4 at 0.9488 0.7933 0.0652
O ×4 at 0.2343 0.8006 0.2745
O ×4 at 0.0346 0.9475 0.3972
O ×4 at 0.7450 0.9482 0.1841
O ×4 at 0.0799 0.1275 0.1906
O ×4 at 0.3803 0.8117 0.0275
O ×4 at 0.3673 0.3752 0.0587
O ×4 at 0.5445 0.6301 0.2567
Volume 170.7 Å³ per formula unit, formation energy -30.75 eV per formula unit